## Polymorphs of Ba2Sr3Nb10O30 (calculated, ±7 kcal/mol)

A) P1, 619.7 Å³ per formula unit, relative energy 0.0 kcal/mol; a = 3.948 Å, b = 12.527 Å, c = 12.530 Å, α = 89.7 °, β = 89.8 °, γ = 89.9 °
   Ba: 12 to 15 O at 2.70–3.51 Å
   Sr: 11 to 12 O at 2.55–3.34 Å
   Nb: 6 O at 1.80–2.17 Å
   O: 2 Nb at 1.80–2.17 Å, 0 to 4 Sr at 2.55–3.34 Å, 0 to 2 Ba at 2.70–3.51 Å
B) P2, 614.9 Å³ per formula unit, relative energy 4.3 kcal/mol; a = 12.419 Å, b = 3.984 Å, c = 12.428 Å, β = 90.8 °
   Ba: 14 O at 2.71–3.55 Å
   Sr: 11 to 12 O at 2.55–3.19 Å
   Nb: 6 O at 1.81–2.19 Å
   O: 2 Nb at 1.81–2.19 Å, 0 to 2 Sr at 2.55–3.19 Å, 0 to 2 Ba at 2.71–3.55 Å


## Polymorphs of SrMg6NbO8 (±2 kcal/mol)

1) P4/mmm, 173.3 Å³ per formula unit, relative energy 0.0 kcal/mol; a = 4.454 Å, c = 8.735 Å
   Sr: 6 O at 2.23–2.39 Å
   Mg: 6 O at 1.97–2.32 Å
   Nb: 6 O at 2.23–2.30 Å
   O: 2 to 6 Mg at 1.97–2.32 Å, 0 to 2 Sr at 2.23–2.39 Å, 0 to 2 Nb at 2.23–2.30 Å
2) P4/mmm, 176.4 Å³ per formula unit, relative energy 26.2 kcal/mol; a = 4.451 Å, c = 8.905 Å
   Sr: 6 O at 2.23–2.30 Å
   Mg: 6 O at 2.17–2.28 Å
   Nb: 6 O at 2.15–2.23 Å
   O: 0 to 2 Nb at 2.15–2.23 Å, 4 to 6 Mg at 2.17–2.28 Å, 0 to 2 Sr at 2.23–2.30 Å


## Polymorphs of Na3SrTiNb3O12 (±3 kcal/mol)

a) Pc, 235.9 Å³ per formula unit, energy above the lowest 0.0 kcal/mol
   Na: 8 to 10 O at 2.34–3.01 Å
   Sr: 12 O at 2.58–2.89 Å
   Ti: 6 O at 1.83–2.14 Å
   Nb: 6 O at 1.87–2.14 Å
   O: 0 to 1 Ti at 1.83–2.14 Å, 1 to 2 Nb at 1.87–2.14 Å, 1 to 3 Na at 2.34–3.01 Å, 1 Sr at 2.58–2.89 Å

b) P1, 236.2 Å³ per formula unit, energy above the lowest 0.7 kcal/mol
   Na: 8 to 10 O at 2.33–3.03 Å
   Sr: 12 O at 2.60–2.87 Å
   Ti: 6 O at 1.83–2.16 Å
   Nb: 6 O at 1.85–2.15 Å
   O: 1 to 2 Nb at 1.85–2.15 Å, 0 to 1 Ti at 1.83–2.16 Å, 1 to 3 Na at 2.33–3.03 Å, 1 Sr at 2.60–2.87 Å


## Crystal structures (±0.03 eV per atom)

Sr2TbNbO6
Space group Fm-3m (No. 225), 40 atoms in the conventional cell
Cell: a = 8.346 Å
Sr ×8 at 0.7500 0.7500 0.7500; neighbours 12 O at 2.95 Å
Tb ×4 at 0.0000 0.0000 0.0000; neighbours 6 O at 2.20 Å
Nb ×4 at 0.5000 0.0000 0.0000; neighbours 6 O at 1.97 Å
O ×24 at 0.7360 0.0000 0.0000; neighbours 1 Nb at 1.97 Å, 1 Tb at 2.20 Å, 4 Sr at 2.95 Å
Volume 145.4 Å³ per formula unit, formation energy −33.23 eV per formula unit
Same arrangement of atoms: K2HgAsI6, SmEu2TaO6, ZnBi2TiO6, Rb2NaCrCl6

Sr3TiNb4O15
Space group Pc (No. 7), 46 atoms in the conventional cell
Cell: a = 3.897 Å, b = 12.471 Å, c = 12.526 Å, β = 90.32 °
Sr ×2 at 0.7638 0.7512 0.4978; neighbours 12 O at 2.63–2.85 Å
Sr ×2 at 0.7573 0.9674 0.8664; neighbours 11 O at 2.55–3.37 Å
Sr ×2 at 0.7555 0.6185 0.2116; neighbours 11 O at 2.59–3.35 Å
Ti ×2 at 0.2418 0.8235 0.2956; neighbours 6 O at 1.84–2.13 Å
Nb ×2 at 0.2882 0.6676 0.7180; neighbours 6 O at 1.83–2.15 Å
Nb ×2 at 0.2630 0.5354 0.4313; neighbours 6 O at 1.85–2.15 Å
Nb ×2 at 0.2661 0.9585 0.5909; neighbours 6 O at 1.86–2.22 Å
Nb ×2 at 0.2290 0.7586 0.0034; neighbours 6 O at 1.83–2.09 Å
O ×2 at 0.7711 0.8273 0.2908; neighbours 2 Ti at 1.84–2.06 Å, 3 Sr at 2.73–2.79 Å
O ×2 at 0.7689 0.6701 0.6920; neighbours 2 Nb at 1.90–2.05 Å, 1 Sr at 2.63 Å
O ×2 at 0.2707 0.8888 0.4280; neighbours 1 Ti at 1.85 Å, 1 Nb at 2.22 Å, 4 Sr at 2.72–2.79 Å
O ×2 at 0.2665 0.6180 0.5544; neighbours 2 Nb at 1.85–2.14 Å, 2 Sr at 2.65 Å
O ×2 at 0.2669 0.0879 0.4893; neighbours 2 Nb at 1.93–2.05 Å, 2 Sr at 2.55–2.60 Å
O ×2 at 0.2738 0.4045 0.5005; neighbours 2 Nb at 1.85–2.04 Å, 2 Sr at 3.25–3.35 Å
O ×2 at 0.7672 0.5494 0.4084; neighbours 2 Nb at 1.96–1.99 Å, 2 Sr at 2.61–2.75 Å
O ×2 at 0.7678 0.9573 0.5658; neighbours 2 Nb at 1.97–1.98 Å, 2 Sr at 2.67–2.71 Å
O ×2 at 0.2692 0.6829 0.3491; neighbours 1 Ti at 1.88 Å, 1 Nb at 2.11 Å, 4 Sr at 2.69–2.85 Å
O ×2 at 0.2675 0.8142 0.6286; neighbours 2 Nb at 1.86–2.15 Å, 2 Sr at 2.66 Å
O ×2 at 0.2674 0.7465 0.1518; neighbours 1 Nb at 1.87 Å, 1 Ti at 2.04 Å, 2 Sr at 2.59–2.67 Å
O ×2 at 0.2716 0.7526 0.8375; neighbours 2 Nb at 1.83–2.09 Å, 2 Sr at 3.30–3.37 Å
O ×2 at 0.2683 0.0209 0.7262; neighbours 1 Nb at 1.86 Å, 1 Ti at 2.13 Å, 2 Sr at 2.67–2.74 Å
O ×2 at 0.2666 0.4757 0.2698; neighbours 2 Nb at 1.90–2.15 Å, 2 Sr at 2.71–2.77 Å
O ×2 at 0.7607 0.7562 0.9926; neighbours 2 Nb at 1.83–2.08 Å, 2 Sr at 3.07–3.24 Å
Volume 304.3 Å³ per formula unit, formation energy −72.47 eV per formula unit

Sr2TmNbO6
Space group P2_1/c (No. 14), 20 atoms in the conventional cell
Cell: a = 5.762 Å, b = 5.827 Å, c = 9.988 Å, β = 125.07 °
Sr ×4 at 0.7572 0.4650 0.7497; neighbours 10 O at 2.50–3.30 Å
Tm ×2 at 0.5000 0.0000 0.5000; neighbours 6 O at 2.20 Å
Nb ×2 at 0.0000 0.0000 0.0000; neighbours 6 O at 1.99 Å
O ×4 at 0.2350 0.3007 0.4607; neighbours 1 Nb at 1.99 Å, 1 Tm at 2.21 Å, 3 Sr at 2.53–2.88 Å
O ×4 at 0.3136 0.5218 0.7363; neighbours 1 Nb at 1.99 Å, 1 Tm at 2.20 Å, 4 Sr at 2.50–3.30 Å
O ×4 at 0.1545 0.7247 0.9576; neighbours 1 Nb at 1.99 Å, 1 Tm at 2.21 Å, 3 Sr at 2.53–2.88 Å
Volume 137.2 Å³ per formula unit, formation energy −34.51 eV per formula unit


## Polymorphs of Sr2Nb2O7 (±7 meV/atom)

1) Cmc2_1, 149.7 Å³ per formula unit, energy above the lowest 1 meV/atom
   Sr: 9 to 12 O at 2.46–3.31 Å
   Nb: 6 O at 1.81–2.31 Å
   O: 1 to 2 Nb at 1.81–2.31 Å, 2 to 4 Sr at 2.46–3.31 Å
2) P1, 150.2 Å³ per formula unit, energy above the lowest 82 meV/atom
   Sr: 8 O at 2.30–2.78 Å
   Nb: 6 O at 1.89–2.11 Å
   O: 2 to 4 Sr at 2.30–2.78 Å, 0 to 2 Nb at 1.89–2.11 Å
3) Pna2_1, 149.0 Å³ per formula unit, energy above the lowest 0 meV/atom
   O: 1 to 2 Nb at 1.79–2.33 Å, 2 to 4 Sr at 2.44–3.24 Å
   Sr: 7 to 12 O at 2.44–3.24 Å
   Nb: 6 O at 1.79–2.33 Å


## Polymorphs of Li2Ti7Nb6O30 (±7 kcal/mol)

A) P1, 530.7 Å³ per formula unit, relative energy 30.5 kcal/mol; a = 5.102 Å, b = 5.103 Å, c = 23.533 Å, α = 90.0 °, β = 90.2 °, γ = 120.0 °
   Li: 6 O at 1.92–2.39 Å
   Ti: 6 O at 1.77–2.34 Å, 0 to 1 Ti at 2.87 Å, 0 to 1 Nb at 2.86–2.89 Å
   Nb: 6 O at 1.82–2.24 Å, 0 to 1 Ti at 2.86–2.89 Å
   O: 0 to 2 Nb at 1.82–2.24 Å, 0 to 1 Li at 1.92–2.39 Å, 0 to 3 Ti at 1.77–2.34 Å
B) P1, 520.7 Å³ per formula unit, relative energy 0.0 kcal/mol; a = 5.084 Å, b = 5.090 Å, c = 23.197 Å, α = 89.7 °, β = 89.8 °, γ = 60.1 °
   Li: 6 O at 1.92–2.42 Å
   Ti: 6 O at 1.79–2.21 Å
   Nb: 6 O at 1.82–2.20 Å
   O: 0 to 2 Nb at 1.82–2.20 Å, 0 to 1 Li at 1.92–2.42 Å, 0 to 3 Ti at 1.79–2.21 Å


## Polymorphs of Na3TiNbSi3O12 (±13 kJ/mol)

1) Cc, 246.7 Å³ per formula unit, relative energy 1.6 kJ/mol
   Na: 6 to 8 O at 2.31–3.02 Å
   Ti: 6 O at 1.82–2.09 Å
   Nb: 6 O at 1.87–2.06 Å
   Si: 4 O at 1.59–1.65 Å
   O: 1 Si at 1.59–1.65 Å, 0 to 1 Ti at 1.82–2.09 Å, 0 to 3 Na at 2.31–3.02 Å, 0 to 1 Nb at 1.87–2.06 Å
2) Cc, 247.0 Å³ per formula unit, relative energy 0.0 kJ/mol
   Na: 6 to 8 O at 2.29–2.98 Å
   Ti: 6 O at 1.84–2.08 Å
   Nb: 6 O at 1.87–2.05 Å
   Si: 4 O at 1.59–1.65 Å
   O: 1 Si at 1.59–1.65 Å, 0 to 1 Ti at 1.84–2.08 Å, 0 to 3 Na at 2.29–2.98 Å, 0 to 1 Nb at 1.87–2.05 Å


## Polymorphs of MgTiNbO4 (±7 meV/atom)

a) I-4m2, 71.9 Å³ per formula unit, energy above the lowest 25 meV/atom; a = 4.153 Å, c = 8.333 Å
   Mg (0.000, 0.000, 0.500): 6 O at 2.03–2.08 Å
   Ti (0.500, 0.000, 0.750): 6 O at 2.08 Å
   Nb (0.500, 0.500, 0.500): 6 O at 2.08–2.14 Å
   O (0.000, 0.500, 0.500): 2 Nb at 2.08 Å, 2 Mg at 2.08 Å, 1 Ti at 2.09 Å
   O (0.000, 0.000, 0.743): 1 Mg at 2.03 Å, 2 Ti at 2.08 Å, 1 Nb at 2.14 Å
b) I-4m2, 72.3 Å³ per formula unit, energy above the lowest 0 meV/atom; a = 4.117 Å, c = 8.524 Å
   Mg (0.500, 0.500, 0.500): 6 O at 2.06–2.08 Å
   Ti (0.000, 0.000, 0.500): 6 O at 2.06–2.18 Å
   Nb (0.500, 0.000, 0.750): 6 O at 2.06–2.14 Å
   O (0.000, 0.000, 0.756): 2 Nb at 2.06 Å, 1 Mg at 2.08 Å, 1 Ti at 2.18 Å
   O (0.500, 0.000, 0.499): 2 Mg at 2.06 Å, 2 Ti at 2.06 Å, 1 Nb at 2.14 Å